Crystal structures of Dy3Al (calculated, from a machine-learned potential, ±7 meV/atom)

a) Pm-3m, 104.0 Å³ per formula unit, energy above the lowest 8 meV/atom
   Dy: 14 Dy at 3.33–4.70 Å, 4 Al at 3.33 Å
   Al: 12 Dy at 3.33 Å
b) P6_3/mmc, 103.9 Å³ per formula unit, energy above the lowest 0 meV/atom
   Dy: 12 Dy at 3.23–4.64 Å, 4 Al at 3.25–3.36 Å
   Al: 12 Dy at 3.25–3.36 Å

* * *

Crystal structures of Ba6Dy2Al4O15 (±4 kcal/mol)

a) Amm2, 435.1 Å³ per formula unit, energy above the lowest 29.2 kcal/mol; a = 14.630 Å, b = 5.883 Å, c = 10.113 Å
   Ba: 8 to 10 O at 2.34–3.54 Å
   Dy: 6 O at 2.21–2.38 Å
   Al: 4 O at 1.74–1.78 Å
   O: 0 to 2 Al at 1.74–1.78 Å, 0 to 1 Dy at 2.21–2.38 Å, 2 to 4 Ba at 2.34–3.54 Å

b) P2/c, 420.2 Å³ per formula unit, energy above the lowest 0.0 kcal/mol; a = 7.823 Å, b = 5.881 Å, c = 18.275 Å, β = 91.6 °
   Ba: 8 to 10 O at 2.50–3.60 Å
   Dy: 6 O at 2.22–2.39 Å
   Al: 4 O at 1.73–1.78 Å
   O: 1 to 2 Al at 1.73–1.78 Å, 3 to 4 Ba at 2.50–3.60 Å, 0 to 1 Dy at 2.22–2.39 Å

* * *

Relaxed crystal structures (±0.05 eV/atom)

DyAl2Si2
Space group P-3m1 (No. 164), 5 atoms in the conventional cell
Cell: a = 4.165 Å, c = 6.552 Å
Dy ×1 at 0.0000 0.0000 0.0000; neighbours 6 Si at 2.94 Å, 6 Al at 3.35 Å, 6 Dy at 4.16 Å
Al ×2 at 0.6667 0.3333 0.3562; neighbours 4 Si at 2.49–2.53 Å, 3 Dy at 3.35 Å
Si ×2 at 0.6667 0.3333 0.7420; neighbours 4 Al at 2.49–2.53 Å, 3 Dy at 2.94 Å
Volume 98.4 Å³ per formula unit, formation energy -0.412 eV/atom
Same arrangement of atoms: TbAl2Si2, SmAl2Ge2

---

TmNiP
Space group P6_3/mmc (No. 194), 12 atoms in the conventional cell
Cell: a = 3.876 Å, c = 14.880 Å
Tm ×2 at 0.0000 0.0000 0.5000; neighbours 6 P at 2.88 Å, 6 Ni at 2.96 Å, 8 Tm at 3.72–3.88 Å
Tm ×2 at 0.0000 0.0000 0.2500; neighbours 6 Ni at 2.86 Å, 6 P at 2.94 Å, 8 Tm at 3.72–3.88 Å
Ni ×4 at 0.3333 0.6667 0.3701; neighbours 3 P at 2.24 Å, 6 Tm at 2.86–2.96 Å
P ×4 at 0.3333 0.6667 0.8782; neighbours 3 Ni at 2.24 Å, 6 Tm at 2.88–2.94 Å
Volume 48.4 Å³ per formula unit, formation energy -1.291 eV/atom
Same arrangement of atoms: SmNiP, ErNiP, YbNiAs, LuNiP

---

BaMg6CrO8
Space group P4/mmm (No. 123), 16 atoms in the conventional cell
Cell: a = 4.597 Å, c = 8.652 Å
Ba ×1 at 0.5000 0.5000 0.0000; neighbours 6 O at 2.30–2.44 Å
Mg ×1 at 0.5000 0.5000 0.5000; neighbours 6 O at 1.88–2.30 Å
Mg ×1 at 0.0000 0.0000 0.5000; neighbours 6 O at 2.15–2.30 Å
Mg ×4 at 0.0000 0.5000 0.7363; neighbours 6 O at 2.04–2.30 Å
Cr ×1 at 0.0000 0.0000 0.0000; neighbours 6 O at 2.17–2.30 Å
O ×2 at 0.5000 0.5000 0.7177; neighbours 5 Mg at 1.88–2.30 Å, 1 Ba at 2.44 Å
O ×2 at 0.0000 0.0000 0.7488; neighbours 5 Mg at 2.15–2.30 Å, 1 Cr at 2.17 Å
O ×2 at 0.0000 0.5000 0.0000; neighbours 2 Mg at 2.28 Å, 2 Ba at 2.30 Å, 2 Cr at 2.30 Å
O ×2 at 0.0000 0.5000 0.5000; neighbours 6 Mg at 2.04–2.30 Å
Volume 182.8 Å³ per formula unit, formation energy -2.522 eV/atom
Same arrangement of atoms: KMg6WO8, Mg6YHfO8, Mg6NiMnO8, Mg6CdNiO8

---

Y2Cr2C3
Space group C2/m (No. 12), 14 atoms in the conventional cell
Cell: a = 10.509 Å, b = 3.363 Å, c = 5.535 Å, β = 106.01 °
Y ×4 at 0.6070 0.0000 0.8168; neighbours 5 C at 2.44–2.63 Å, 7 Cr at 3.01–3.49 Å, 6 Y at 3.36–3.61 Å
Cr ×4 at 0.8444 0.0000 0.6129; neighbours 4 C at 1.90–2.01 Å, 4 Cr at 2.64–3.36 Å, 7 Y at 3.01–3.49 Å
C ×4 at 0.7827 0.5000 0.7326; neighbours 3 Cr at 1.98–2.01 Å, 3 Y at 2.44–2.63 Å
C ×2 at 0.5000 0.5000 0.5000; neighbours 2 Cr at 1.90 Å, 4 Y at 2.47 Å
Volume 94.0 Å³ per formula unit, formation energy -0.373 eV/atom

* * *

Isostructural DyR4Al8, R = Cr, Mn, Fe and Cu, I4/mmm (No. 139) (±5 kJ/mol per atom)

compound: DyCr4Al8, DyMn4Al8, DyFe4Al8, DyCu4Al8
a (Å): 8.915, 8.804, 8.695, 8.753
c (Å): 5.071, 5.185, 5.016, 5.116
shortest distance from R (Å): 2.54, 2.56, 2.51, 2.55
energy of formation (kJ/mol): -282, -430, -493, -400

* * *

Relaxed crystal structure (±0.05 eV/atom)

DyFe6Al6
Space group Immm (No. 71), 26 atoms in the conventional cell
Cell: a = 4.986 Å, b = 8.533 Å, c = 8.631 Å
Dy ×2 at 0.0000 0.5000 0.5000; neighbours 8 Al at 2.88–3.00 Å, 12 Fe at 3.23–3.28 Å
Al ×4 at 0.0000 0.5000 0.1538; neighbours 6 Fe at 2.59–2.61 Å, 3 Al at 2.65–2.82 Å, 1 Dy at 2.99 Å
Al ×4 at 0.5000 0.6629 0.0000; neighbours 6 Fe at 2.60–2.63 Å, 3 Al at 2.78–3.00 Å, 1 Dy at 2.88 Å
Al ×4 at 0.5000 0.5000 0.6924; neighbours 6 Fe at 2.52–2.63 Å, 4 Al at 2.82–3.00 Å, 2 Dy at 3.00 Å
Fe ×8 at 0.2500 0.7500 0.2500; neighbours 4 Fe at 2.49 Å, 6 Al at 2.52–2.61 Å, 2 Dy at 3.28 Å
Fe ×4 at 0.0000 0.2398 0.0000; neighbours 4 Fe at 2.49 Å, 6 Al at 2.59–2.63 Å, 2 Dy at 3.23 Å
Volume 183.6 Å³ per formula unit, formation energy −0.340 eV/atom

* * *

Crystal structures of DyAl3 (±3 kJ/mol)

A) R-3m, 75.5 Å³ per formula unit, relative energy 1.5 kJ/mol
   Dy: 12 Al at 3.02–3.04 Å, 8 Dy at 4.23–4.71 Å
   Dy: 12 Al at 3.00–3.02 Å, 7 Dy at 4.19–4.71 Å
   Dy: 12 Al at 2.96–3.02 Å, 6 Dy at 4.19–4.23 Å
   Al: 8 Al at 2.90–3.02 Å, 4 Dy at 2.96–3.02 Å
   Al: 6 Al at 2.93–2.99 Å, 4 Dy at 2.97–3.02 Å
   Al: 6 Al at 2.75–2.93 Å, 4 Dy at 3.01–3.04 Å

B) I4/mmm, 78.6 Å³ per formula unit, relative energy 59.0 kJ/mol
   Dy: 12 Al at 2.95–3.07 Å, 4 Dy at 4.17 Å
   Al: 4 Dy at 2.95 Å
   Al: 4 Al at 2.95 Å, 4 Dy at 3.07 Å

C) Pm-3m, 75.3 Å³ per formula unit, relative energy 0.0 kJ/mol
   Dy: 12 Al at 2.99 Å, 6 Dy at 4.22 Å
   Al: 8 Al at 2.99 Å, 4 Dy at 2.99 Å